Relaxed crystal structures (computed, machine-learned potential, ±0.03 eV/atom)

### Na2CrO4
Space group R-3 (No. 148), 126 atoms in the conventional cell
Cell: a = 14.794 Å, c = 9.922 Å
Na ×18 at 0.5782 0.7002 0.7418; neighbours 5 O at 2.26–2.60 Å
Na ×18 at 0.6048 0.4835 0.7366; neighbours 6 O at 2.31–2.77 Å
Cr ×18 at 0.6232 0.5242 0.0816; neighbours 4 O at 1.64 Å
O ×18 at 0.8609 0.7334 0.8746; neighbours 1 Cr at 1.66 Å, 3 Na at 2.31–2.58 Å
O ×18 at 0.7074 0.6614 0.6858; neighbours 1 Cr at 1.64 Å, 2 Na at 2.32–2.34 Å
O ×18 at 0.6020 0.4398 0.9604; neighbours 1 Cr at 1.65 Å, 3 Na at 2.31–2.77 Å
O ×18 at 0.5099 0.4098 0.5294; neighbours 1 Cr at 1.65 Å, 3 Na at 2.26–2.60 Å
Volume 104.5 Å³ per formula unit, formation energy -1.959 eV/atom

### Na3CrO6
Space group Cm (No. 8), 20 atoms in the conventional cell
Cell: a = 14.419 Å, b = 3.173 Å, c = 5.508 Å, β = 92.54 °
Na ×2 at 0.6019 0.0000 0.6928; neighbours 8 O at 2.26–2.64 Å
Na ×2 at 0.8655 0.5000 0.7409; neighbours 7 O at 2.30–2.46 Å
Na ×2 at 0.5029 0.0000 0.1613; neighbours 8 O at 2.26–2.87 Å
Cr ×2 at 0.7686 0.0000 0.2494; neighbours 4 O at 1.61–1.86 Å
O ×2 at 0.6735 0.0000 0.0847; neighbours 1 Cr at 1.61 Å, 2 Na at 2.35–2.51 Å
O ×2 at 0.5433 0.5000 0.4384; neighbours 1 O at 1.45 Å, 4 Na at 2.26 Å
O ×2 at 0.7580 0.0000 0.5447; neighbours 1 Cr at 1.64 Å, 3 Na at 2.43 Å
O ×2 at 0.4601 0.5000 0.5765; neighbours 2 O at 1.45–1.48 Å, 6 Na at 2.30–2.87 Å
O ×2 at 0.8282 0.5000 0.1718; neighbours 2 Cr at 1.86 Å, 2 Na at 2.46–2.52 Å
O ×2 at 0.4867 0.5000 0.8395; neighbours 1 O at 1.48 Å, 6 Na at 2.38–2.46 Å
Volume 125.9 Å³ per formula unit, formation energy -1.458 eV/atom

### Na3CrO4
Space group P2_1 (No. 4), 16 atoms in the conventional cell
Cell: a = 5.593 Å, b = 5.732 Å, c = 6.787 Å, β = 94.61 °
Na ×2 at 0.7177 0.0667 0.6890; neighbours 6 O at 2.26–2.92 Å
Na ×2 at 0.7923 0.5489 0.5025; neighbours 6 O at 2.29–2.82 Å
Na ×2 at 0.2085 0.9499 0.9765; neighbours 5 O at 2.32–2.46 Å
Cr ×2 at 0.7410 0.9858 0.2281; neighbours 4 O at 1.68–1.73 Å
O ×2 at 0.8902 0.2310 0.3201; neighbours 1 Cr at 1.73 Å, 5 Na at 2.29–2.92 Å
O ×2 at 0.4415 0.3828 0.6008; neighbours 1 Cr at 1.71 Å, 4 Na at 2.33–2.42 Å
O ×2 at 0.6088 0.0586 0.0063; neighbours 1 Cr at 1.68 Å, 3 Na at 2.28–2.46 Å
O ×2 at 0.0448 0.2760 0.7963; neighbours 1 Cr at 1.71 Å, 5 Na at 2.26–2.82 Å
Volume 108.4 Å³ per formula unit, formation energy -1.956 eV/atom